# Relaxed crystal structures (computed, from a machine-learned potential, ±1.2 kcal/mol per atom)

EuRh2P2
Space group I4/mmm (No. 139), 10 atoms in the conventional cell
Cell: a = 3.998 Å, c = 9.884 Å
Eu ×2 at 0.0000 0.0000 0.0000; neighbours 10 P at 3.05–3.80 Å, 8 Rh at 3.18 Å, 4 Eu at 4.00 Å
P ×4 at 0.0000 0.0000 0.6157; neighbours 1 P at 2.29 Å, 4 Rh at 2.40 Å, 5 Eu at 3.05–3.80 Å
Rh ×4 at 0.5000 0.0000 0.7500; neighbours 4 P at 2.40 Å, 4 Rh at 2.83 Å, 4 Eu at 3.18 Å
Volume 79.0 Å³ per formula unit, formation energy −115 kcal/mol

CuTiO4F6
Space group P2_1/c (No. 14), 24 atoms in the conventional cell
Cell: a = 6.302 Å, b = 7.385 Å, c = 8.966 Å, β = 129.18 °
Ti ×2 at 0.5000 0.0000 0.5000; neighbours 6 F at 1.83–1.94 Å
Cu ×2 at 0.0000 0.0000 0.0000; neighbours 2 F at 1.86 Å, 2 O at 2.00 Å
O ×4 at 0.6174 0.5187 0.5651; neighbours 1 O at 1.20 Å
O ×4 at 0.0629 0.7519 0.6038; neighbours 1 Cu at 2.00 Å
F ×4 at 0.7933 0.9047 0.7530; neighbours 1 Cu at 1.86 Å, 1 Ti at 1.94 Å
F ×4 at 0.7408 0.3318 0.0329; neighbours 1 Ti at 1.84 Å
F ×4 at 0.5834 0.6562 0.8851; neighbours 1 Ti at 1.83 Å
Volume 161.7 Å³ per formula unit, formation energy −392 kcal/mol

ErP
Space group Fm-3m (No. 225), 8 atoms in the conventional cell
Cell: a = 5.582 Å
Er ×4 at 0.0000 0.0000 0.5000; neighbours 6 P at 2.79 Å, 12 Er at 3.95 Å
P ×4 at 0.5000 0.0000 0.5000; neighbours 6 Er at 2.79 Å
Volume 43.5 Å³ per formula unit, formation energy −84 kcal/mol

Nd5Si4
Space group P4_12_12 (No. 92), 36 atoms in the conventional cell
Cell: a = 7.842 Å, c = 14.693 Å
Nd ×8 at 0.4877 0.3684 0.1243; neighbours 6 Si at 2.92–3.05 Å, 10 Nd at 3.46–4.25 Å
Nd ×8 at 0.6307 0.9906 0.4547; neighbours 6 Si at 3.11–3.32 Å, 11 Nd at 3.61–4.25 Å
Nd ×4 at 0.3130 0.3130 0.5000; neighbours 6 Si at 3.06–3.18 Å, 8 Nd at 3.46–3.67 Å
Si ×8 at 0.2912 0.9276 0.5586; neighbours 1 Si at 2.47 Å, 8 Nd at 3.02–3.32 Å
Si ×8 at 0.7970 0.8382 0.6934; neighbours 1 Si at 2.47 Å, 7 Nd at 2.92–3.22 Å
Volume 225.9 Å³ per formula unit, formation energy −163 kcal/mol

NS
Space group P2_1 (No. 4), 36 atoms in the conventional cell
Cell: a = 6.050 Å, b = 4.430 Å, c = 23.583 Å, β = 91.42 °
S ×2 at 0.4332 0.7886 0.8934; neighbours 1 N at 1.47 Å, 1 S at 2.24 Å
S ×2 at 0.6715 0.6943 0.6563; neighbours 2 N at 1.58–1.63 Å
S ×2 at 0.7085 0.0979 0.7516; neighbours 2 N at 1.57–1.60 Å
S ×2 at 0.1323 0.0432 0.0123; neighbours 2 N at 1.60 Å
S ×2 at 0.3750 0.2554 0.5185; neighbours 3 N at 1.62–1.71 Å
S ×2 at 0.1879 0.5516 0.7707; neighbours 2 N at 1.57–1.60 Å
S ×2 at 0.0923 0.9357 0.8663; neighbours 1 N at 1.65 Å, 1 S at 2.24 Å
S ×2 at 0.1982 0.1201 0.6256; neighbours 1 N at 1.61 Å, 1 S at 2.10 Å
S ×2 at 0.0334 0.7873 0.5770; neighbours 1 N at 1.57 Å, 1 S at 2.10 Å
N ×2 at 0.4787 0.4813 0.8728; neighbours 1 S at 1.47 Å
N ×2 at 0.4876 0.9603 0.7771; neighbours 1 N at 1.33 Å, 1 S at 1.60 Å
N ×2 at 0.7928 0.9502 0.6957; neighbours 2 S at 1.57–1.63 Å
N ×2 at 0.6002 0.1124 0.4937; neighbours 2 S at 1.62 Å
N ×2 at 0.9003 0.1851 0.9903; neighbours 2 S at 1.60 Å
N ×2 at 0.0363 0.6723 0.8188; neighbours 2 S at 1.57–1.65 Å
N ×2 at 0.4079 0.7164 0.7511; neighbours 1 N at 1.33 Å, 1 S at 1.60 Å
N ×2 at 0.8103 0.6682 0.6008; neighbours 2 S at 1.57 Å
N ×2 at 0.4127 0.2069 0.5899; neighbours 2 S at 1.61–1.71 Å
Volume 35.1 Å³ per formula unit, formation energy 40 kcal/mol

Na2CuH4O4
Space group Pna2_1 (No. 33), 44 atoms in the conventional cell
Cell: a = 6.654 Å, b = 6.633 Å, c = 8.920 Å
Na ×4 at 0.9986 0.2899 0.2513; neighbours 6 O at 2.25–2.59 Å
Na ×4 at 0.7563 0.9942 0.5015; neighbours 6 O at 2.37–2.50 Å
Cu ×4 at 0.7666 0.9929 0.0013; neighbours 4 O at 1.94–1.98 Å
H ×4 at 0.0984 0.0427 0.7458; neighbours 1 O at 0.97 Å
H ×4 at 0.7326 0.6555 0.2610; neighbours 1 O at 0.97 Å
H ×4 at 0.9884 0.7074 0.3995; neighbours 1 O at 0.96 Å
H ×4 at 0.9981 0.7418 0.0986; neighbours 1 O at 0.96 Å
O ×4 at 0.7614 0.9824 0.2228; neighbours 1 H at 0.97 Å, 1 Cu at 1.98 Å, 3 Na at 2.32–2.59 Å
O ×4 at 0.7922 0.0141 0.7804; neighbours 1 H at 0.97 Å, 1 Cu at 1.98 Å, 3 Na at 2.45–2.50 Å
O ×4 at 0.5527 0.1931 0.0022; neighbours 1 H at 0.96 Å, 1 Cu at 1.95 Å, 3 Na at 2.25–2.40 Å
O ×4 at 0.9676 0.7809 0.9974; neighbours 1 H at 0.96 Å, 1 Cu at 1.94 Å, 3 Na at 2.26–2.42 Å
Volume 98.4 Å³ per formula unit, formation energy −331 kcal/mol

---

# Relaxed crystal structures (±0.05 eV per atom)

### CoPb2TeO6
Space group C2/m (No. 12), 20 atoms in the conventional cell
Cell: a = 9.689 Å, b = 5.626 Å, c = 5.718 Å, β = 125.64 °
Co ×2; neighbours 6 O at 2.08–2.12 Å
Te ×2; neighbours 6 O at 1.91 Å
Pb ×4; neighbours 11 O at 2.58–3.08 Å
O ×4; neighbours 1 Te at 1.91 Å, 1 Co at 2.08 Å, 3 Pb at 2.58–2.84 Å
O ×8; neighbours 1 Te at 1.93 Å, 1 Co at 2.12 Å, 4 Pb at 2.58–3.08 Å
Volume 126.7 Å³ per formula unit, formation energy -12.13 eV per formula unit

### Ni16AlSi9
Space group Ama2 (No. 40), 104 atoms in the conventional cell
Cell: a = 12.060 Å, b = 8.489 Å, c = 11.226 Å
Al ×4; neighbours 9 Ni at 2.33–2.87 Å, 2 Si at 2.82 Å
Si ×8; neighbours 7 Ni at 2.21–2.46 Å, 1 Al at 2.82 Å
Si ×8; neighbours 11 Ni at 2.38–2.61 Å, 1 Si at 2.61 Å
Si ×8; neighbours 8 Ni at 2.25–2.54 Å
Si ×8; neighbours 9 Ni at 2.25–2.59 Å
Si ×4; neighbours 9 Ni at 2.28–2.82 Å
Ni ×8; neighbours 4 Si at 2.28–2.41 Å, 8 Ni at 2.37–2.86 Å, 1 Al at 2.56 Å
Ni ×8; neighbours 5 Si at 2.34–2.47 Å, 8 Ni at 2.39–2.83 Å
Ni ×8; neighbours 5 Si at 2.25–2.60 Å, 10 Ni at 2.58–2.84 Å
Ni ×4; neighbours 5 Si at 2.28–2.59 Å, 1 Al at 2.33 Å, 7 Ni at 2.49–2.71 Å
Ni ×8; neighbours 6 Si at 2.28–2.82 Å, 8 Ni at 2.53–2.83 Å
Ni ×8; neighbours 5 Si at 2.30–2.54 Å, 8 Ni at 2.56–2.86 Å, 1 Al at 2.79 Å
Ni ×4; neighbours 5 Si at 2.31–2.61 Å, 1 Al at 2.37 Å, 7 Ni at 2.49–2.75 Å
Ni ×4; neighbours 5 Si at 2.32–2.54 Å, 1 Al at 2.46 Å, 7 Ni at 2.47–3.03 Å
Ni ×4; neighbours 5 Si at 2.30–2.57 Å, 8 Ni at 2.50–2.75 Å
Ni ×4; neighbours 8 Ni at 2.33–3.03 Å, 4 Si at 2.39 Å, 1 Al at 2.39 Å
Ni ×4; neighbours 5 Si at 2.21–2.59 Å, 5 Ni at 2.33–2.68 Å, 1 Al at 2.87 Å
Volume 287.3 Å³ per formula unit, formation energy -13.72 eV per formula unit

### PrBi
Space group P4/mmm (No. 123), 2 atoms in the conventional cell
Cell: a = 4.134 Å, c = 3.457 Å
Pr ×1; neighbours 8 Bi at 3.40 Å, 6 Pr at 3.46–4.13 Å
Bi ×1; neighbours 8 Pr at 3.40 Å, 2 Bi at 3.46 Å
Volume 59.1 Å³ per formula unit, formation energy -2.03 eV per formula unit

### LiCrPO5
Space group Pnma (No. 62), 32 atoms in the conventional cell
Cell: a = 7.102 Å, b = 6.156 Å, c = 7.302 Å
Li ×4; neighbours 6 O at 2.01–2.14 Å
Cr ×4; neighbours 6 O at 1.69–2.10 Å
P ×4; neighbours 4 O at 1.51–1.54 Å
O ×4; neighbours 2 Cr at 1.69–2.10 Å, 2 Li at 2.10 Å
O ×8; neighbours 1 P at 1.54 Å, 1 Cr at 1.90 Å, 1 Li at 2.01 Å
O ×4; neighbours 1 P at 1.51 Å, 1 Cr at 1.90 Å
O ×4; neighbours 1 P at 1.54 Å, 1 Cr at 2.03 Å, 2 Li at 2.14 Å
Volume 79.8 Å³ per formula unit, formation energy -18.97 eV per formula unit

### Sr2Cu2YSbO7
Space group Ima2 (No. 46), 52 atoms in the conventional cell
Cell: a = 24.091 Å, b = 5.379 Å, c = 5.352 Å
Sr ×8; neighbours 9 O at 2.60–2.87 Å
Y ×4; neighbours 8 O at 2.36–2.41 Å
Cu ×8; neighbours 5 O at 1.91–2.29 Å
Sb ×4; neighbours 4 O at 2.03–2.09 Å
O ×4; neighbours 2 Sb at 2.03 Å, 2 Sr at 2.77 Å
O ×8; neighbours 2 Cu at 1.91 Å, 2 Y at 2.39–2.41 Å, 2 Sr at 2.72–2.78 Å
O ×8; neighbours 2 Cu at 1.91 Å, 2 Y at 2.36–2.38 Å, 2 Sr at 2.74–2.77 Å
O ×8; neighbours 1 Sb at 2.09 Å, 1 Cu at 2.29 Å, 4 Sr at 2.60–2.87 Å
Volume 173.4 Å³ per formula unit, formation energy -29.75 eV per formula unit

### K2Eu2O3
Space group P2_1/c (No. 14), 14 atoms in the conventional cell
Cell: a = 6.963 Å, b = 7.014 Å, c = 7.105 Å, β = 119.28 °
K ×4; neighbours 4 O at 2.74–2.91 Å
Eu ×4; neighbours 4 O at 2.31–2.41 Å
O ×2; neighbours 2 Eu at 2.31 Å, 4 K at 2.78 Å
O ×4; neighbours 3 Eu at 2.36–2.41 Å, 2 K at 2.74–2.91 Å
Volume 151.3 Å³ per formula unit, formation energy -15.63 eV per formula unit

### BiI3
Space group P-31m (No. 162), 8 atoms in the conventional cell
Cell: a = 7.442 Å, c = 6.852 Å
Bi ×2; neighbours 6 I at 3.08 Å
I ×6; neighbours 2 Bi at 3.08 Å
Volume 164.3 Å³ per formula unit, formation energy -1.57 eV per formula unit

### KH5BN
Space group Pbca (No. 61), 128 atoms in the conventional cell
Cell: a = 8.122 Å, b = 16.935 Å, c = 9.157 Å
K ×8; neighbours 5 H at 2.54–2.77 Å, 4 N at 2.87–3.42 Å
K ×8; neighbours 8 H at 2.59–2.91 Å, 3 N at 2.95–3.12 Å
B ×8; neighbours 3 H at 1.23 Å, 1 N at 1.54 Å
B ×8; neighbours 3 H at 1.23 Å, 1 N at 1.55 Å
H ×8; neighbours 1 N at 1.02 Å
H ×8; neighbours 1 N at 1.02 Å
H ×8; neighbours 1 N at 1.02 Å
H ×8; neighbours 1 N at 1.02 Å
H ×8; neighbours 1 B at 1.23 Å, 3 K at 2.59–2.67 Å
H ×8; neighbours 1 B at 1.23 Å, 1 K at 2.91 Å
H ×8; neighbours 1 B at 1.25 Å, 3 K at 2.60–2.77 Å
H ×8; neighbours 1 B at 1.23 Å, 2 K at 2.63–2.71 Å
H ×8; neighbours 1 B at 1.24 Å, 2 K at 2.68–2.74 Å
H ×8; neighbours 1 B at 1.24 Å, 2 K at 2.54–2.57 Å
N ×8; neighbours 2 H at 1.02 Å, 1 B at 1.54 Å, 4 K at 2.87–3.27 Å
N ×8; neighbours 2 H at 1.02 Å, 1 B at 1.55 Å, 3 K at 2.90–3.42 Å
Volume 78.7 Å³ per formula unit, formation energy -3.43 eV per formula unit